Relaxed crystal structure (computed, machine-learned potential, ±3 kJ/mol per atom)

PtNb8Se20
Space group C2/m (No. 12), 58 atoms in the conventional cell
Cell: a = 20.046 Å, b = 3.428 Å, c = 19.279 Å, β = 107.39 °
Nb ×4 at 0.5765 0.5000 0.9089; neighbours 6 Se at 2.58–2.62 Å
Nb ×4 at 0.3294 0.0000 0.1888; neighbours 6 Se at 2.58–2.61 Å
Nb ×4 at 0.7694 0.5000 0.7211; neighbours 7 Se at 2.60–2.79 Å
Nb ×4 at 0.6507 0.5000 0.4422; neighbours 8 Se at 2.64–2.74 Å
Pt ×2 at 0.5000 0.0000 0.0000; neighbours 4 Se at 2.42–2.45 Å
Se ×4 at 0.4517 0.0000 0.6136; neighbours 1 Se at 2.35 Å, 2 Nb at 2.64 Å
Se ×4 at 0.4056 0.0000 0.4864; neighbours 1 Se at 2.35 Å, 2 Nb at 2.65 Å
Se ×4 at 0.6379 0.5000 0.2995; neighbours 3 Nb at 2.64–2.68 Å
Se ×4 at 0.8764 0.5000 0.9877; neighbours 1 Pt at 2.42 Å, 2 Nb at 2.58 Å
Se ×4 at 0.1969 0.0000 0.1725; neighbours 3 Nb at 2.58–2.60 Å
Se ×4 at 0.7543 0.5000 0.5726; neighbours 4 Nb at 2.64–2.79 Å
Se ×4 at 0.3328 0.0000 0.3244; neighbours 3 Nb at 2.59–2.61 Å
Se ×4 at 0.4755 0.0000 0.8678; neighbours 1 Pt at 2.45 Å, 2 Nb at 2.59 Å
Se ×4 at 0.7071 0.5000 0.9157; neighbours 3 Nb at 2.58 Å
Se ×4 at 0.5684 0.5000 0.7710; neighbours 3 Nb at 2.61 Å
Volume 632.2 Å³ per formula unit, formation energy -2421 kJ/mol

Relaxed crystal structure (±5 kJ/mol per atom)

### NbPtSi
Space group Pnma (No. 62), 12 atoms in the conventional cell
Cell: a = 6.408 Å, b = 3.813 Å, c = 7.349 Å
Nb ×4 at 0.4729 0.7500 0.3344
Si ×4 at 0.2682 0.2500 0.1262
Pt ×4 at 0.6506 0.2500 0.0647
Volume 44.9 Å³ per formula unit, formation energy -240 kJ/mol